Crystal structure (computed, machine-learned potential, ±1.2 kcal/mol per atom)

### CH6NO3P
Space group Pbca (No. 61), 96 atoms in the conventional cell
Cell: a = 8.943 Å, b = 9.186 Å, c = 9.965 Å
P ×8; neighbours 3 O at 1.50–1.57 Å, 1 C at 1.81 Å
H ×8; neighbours 1 N at 1.03 Å
H ×8; neighbours 1 N at 1.04 Å
H ×8; neighbours 1 N at 1.04 Å
H ×8; neighbours 1 C at 1.09 Å
H ×8; neighbours 1 C at 1.09 Å
H ×8; neighbours 1 O at 1.00 Å
C ×8; neighbours 2 H at 1.09 Å, 1 N at 1.49 Å, 1 P at 1.81 Å
N ×8; neighbours 3 H at 1.03 Å, 1 C at 1.49 Å
O ×8; neighbours 1 P at 1.51 Å
O ×8; neighbours 1 H at 1.00 Å, 1 P at 1.57 Å
O ×8; neighbours 1 P at 1.50 Å
Volume 102.3 Å³ per formula unit, formation energy −275 kcal/mol